Relaxed crystal structure (calculated, ±0.05 eV per atom)

MgAu2Cd
Space group P4/mmm (No. 123), 4 atoms in the conventional cell
Cell: a = 3.280 Å, c = 6.511 Å
Mg ×1 at 0.5000 0.5000 0.5000; neighbours 8 Au at 2.78 Å, 2 Cd at 3.26 Å, 4 Mg at 3.28 Å
Cd ×1 at 0.5000 0.5000 0.0000; neighbours 8 Au at 2.89 Å, 2 Mg at 3.26 Å, 4 Cd at 3.28 Å
Au ×2 at 0.0000 0.0000 0.7341; neighbours 4 Mg at 2.78 Å, 4 Cd at 2.89 Å, 5 Au at 3.05–3.28 Å
Volume 70.0 Å³ per formula unit, formation energy -1.54 eV per formula unit
Same arrangement of atoms: TiPt2In